# Crystal structures (computed, ±5 kJ/mol per atom)

Ce2Co7
Space group P6_3/mmc (No. 194), 36 atoms in the conventional cell
Cell: a = 4.923 Å, c = 24.489 Å
Ce ×4; neighbours 12 Co at 2.84–3.16 Å, 10 Ce at 3.17–4.92 Å
Ce ×4; neighbours 18 Co at 2.84–3.24 Å, 8 Ce at 3.51–4.92 Å
Co ×2; neighbours 6 Co at 2.55 Å, 6 Ce at 2.93 Å
Co ×6; neighbours 8 Co at 2.46 Å, 4 Ce at 3.11 Å
Co ×12; neighbours 7 Co at 2.44–2.55 Å, 5 Ce at 2.84–3.24 Å
Co ×4; neighbours 9 Co at 2.44–2.84 Å, 3 Ce at 2.84 Å
Co ×4; neighbours 9 Co at 2.44–2.84 Å, 3 Ce at 2.84 Å
Volume 128.5 Å³ per formula unit, formation energy -130 kJ/mol

RbBr3
Space group Cm (No. 8), 8 atoms in the conventional cell
Cell: a = 5.876 Å, b = 5.854 Å, c = 8.120 Å, β = 111.00 °
Rb ×2; neighbours 8 Br at 3.20–3.70 Å
Br ×4; neighbours 2 Rb at 3.69 Å
Br ×2; neighbours 4 Rb at 3.20 Å
Volume 130.4 Å³ per formula unit, formation energy -270 kJ/mol

Mg6CoYO8
Space group P4/mmm (No. 123), 16 atoms in the conventional cell
Cell: a = 4.324 Å, c = 8.762 Å
Y ×1; neighbours 6 O at 2.16–2.18 Å
Mg ×1; neighbours 6 O at 2.16–2.18 Å
Mg ×1; neighbours 6 O at 2.16–2.20 Å
Mg ×4; neighbours 6 O at 1.98–2.40 Å
Co ×1; neighbours 6 O at 2.16–2.20 Å
O ×2; neighbours 4 Mg at 2.17 Å, 1 Y at 2.18 Å, 1 Co at 2.20 Å
O ×2; neighbours 6 Mg at 2.17–2.20 Å
O ×2; neighbours 4 Mg at 2.16–2.40 Å, 2 Y at 2.16 Å
O ×2; neighbours 4 Mg at 1.98–2.16 Å, 2 Co at 2.16 Å
Volume 163.8 Å³ per formula unit, formation energy -4324 kJ/mol

MgCe2
Space group P6_3/mmc (No. 194), 6 atoms in the conventional cell
Cell: a = 3.330 Å, c = 17.894 Å
Ce ×4; neighbours 12 Ce at 3.33–4.94 Å, 3 Mg at 3.50 Å
Mg ×2; neighbours 6 Mg at 3.33 Å, 6 Ce at 3.50 Å
Volume 85.9 Å³ per formula unit, formation energy -2 kJ/mol

K6Na14CdTl18
Space group Pm-3 (No. 200), 39 atoms in the conventional cell
Cell: a = 10.457 Å
K ×6; neighbours 6 Tl at 3.61–3.67 Å, 8 Na at 3.71–3.99 Å, 1 K at 3.93 Å
Na ×8; neighbours 6 Tl at 3.23 Å, 3 Na at 3.76 Å, 3 K at 3.85 Å
Na ×6; neighbours 4 Tl at 3.16–3.41 Å, 5 Na at 3.52–3.76 Å, 4 K at 3.71–3.99 Å
Tl ×12; neighbours 1 Cd at 3.12 Å, 3 Na at 3.16–3.23 Å, 5 Tl at 3.26–3.29 Å, 3 K at 3.61–3.67 Å
Tl ×6; neighbours 6 Na at 3.24–3.41 Å, 4 Tl at 3.26 Å
Cd ×1; neighbours 12 Tl at 3.12 Å
Volume 1143.5 Å³ per formula unit, formation energy -701 kJ/mol

ErCoSn2
Space group P4/nmm (No. 129), 8 atoms in the conventional cell
Cell: a = 4.181 Å, c = 9.559 Å
Er ×2; neighbours 9 Sn at 3.07–3.39 Å, 5 Co at 3.07–4.01 Å, 4 Er at 4.18 Å
Co ×2; neighbours 5 Sn at 2.49–2.62 Å, 5 Er at 3.07–4.01 Å
Sn ×2; neighbours 4 Co at 2.62 Å, 4 Sn at 2.96 Å, 4 Er at 3.20 Å
Sn ×2; neighbours 1 Co at 2.49 Å, 5 Er at 3.07–3.39 Å, 4 Sn at 3.28 Å
Volume 83.5 Å³ per formula unit, formation energy -194 kJ/mol

NdYCo14B
Space group P4_2/mnm (No. 136), 68 atoms in the conventional cell
Cell: a = 8.568 Å, c = 11.678 Å
Nd ×4; neighbours 1 B at 2.86 Å, 16 Co at 2.96–3.30 Å, 1 Nd at 3.45 Å, 2 Y at 3.79 Å
Y ×4; neighbours 16 Co at 2.90–3.22 Å, 2 B at 3.07 Å, 2 Nd at 3.79 Å
Co ×8; neighbours 9 Co at 2.31–2.68 Å, 2 Nd at 3.19 Å, 1 Y at 3.22 Å
Co ×8; neighbours 12 Co at 2.55–2.68 Å, 1 Y at 2.90 Å, 1 Nd at 3.02 Å
Co ×4; neighbours 8 Co at 2.42–2.48 Å, 2 Y at 3.05 Å, 2 Nd at 3.30 Å
Co ×16; neighbours 10 Co at 2.31–2.59 Å, 1 Y at 3.00 Å, 1 Nd at 3.19 Å
Co ×16; neighbours 1 B at 2.03 Å, 10 Co at 2.40–2.93 Å, 1 Y at 2.92 Å, 1 Nd at 2.96 Å
Co ×4; neighbours 2 B at 2.01 Å, 9 Co at 2.41–2.74 Å, 2 Y at 3.01 Å
B ×4; neighbours 6 Co at 2.01–2.03 Å, 1 Nd at 2.86 Å, 2 Y at 3.07 Å
Volume 214.3 Å³ per formula unit, formation energy -234 kJ/mol

Li5Cr3FeO8
Space group R3m (No. 160), 51 atoms in the conventional cell
Cell: a = 5.853 Å, c = 14.500 Å
Li ×3; neighbours 6 O at 1.95–2.19 Å
Li ×9; neighbours 6 O at 1.97–2.36 Å
Li ×3; neighbours 4 O at 1.86–1.92 Å
Cr ×9; neighbours 6 O at 2.00–2.03 Å
Fe ×3; neighbours 6 O at 2.10 Å
O ×9; neighbours 3 Li at 1.95–1.97 Å, 2 Cr at 2.00 Å, 1 Fe at 2.10 Å
O ×3; neighbours 3 Cr at 2.02 Å, 3 Li at 2.02 Å
O ×9; neighbours 4 Li at 1.86–2.36 Å, 2 Cr at 2.00 Å, 1 Fe at 2.10 Å
O ×3; neighbours 4 Li at 1.92–2.28 Å, 3 Cr at 2.03 Å
Volume 143.4 Å³ per formula unit, formation energy -3591 kJ/mol

### LiVSi6O15
Space group Cmce (No. 64), 184 atoms in the conventional cell
Cell: a = 14.230 Å, b = 16.915 Å, c = 9.753 Å
Li ×8 at 0.7517 0.0000 0.5000
V ×8 at 0.7500 0.9067 0.7500
Si ×16 at 0.8917 0.6326 0.9938
Si ×16 at 0.8927 0.6874 0.4545
Si ×16 at 0.6074 0.9391 0.3055
O ×16 at 0.3248 0.1636 0.3258
O ×8 at 0.0000 0.5309 0.6875
O ×8 at 0.0000 0.6195 0.0356
O ×16 at 0.1243 0.3725 0.4222
O ×16 at 0.6269 0.8976 0.1599
O ×16 at 0.8654 0.7251 0.0038
O ×8 at 0.0000 0.6855 0.4011
O ×16 at 0.6754 0.9183 0.9075
O ×16 at 0.6786 0.9905 0.6641
Volume 293.4 Å³ per formula unit, formation energy -6535 kJ/mol

### TiAl
Space group P4/mmm (No. 123), 2 atoms in the conventional cell
Cell: a = 2.815 Å, c = 4.065 Å
Ti ×1 at 0.5000 0.5000 0.5000
Al ×1 at 0.0000 0.0000 0.0000
Volume 32.2 Å³ per formula unit, formation energy -79 kJ/mol
Same arrangement of atoms: FeCu, FeNi, VPt

### RbDyP2O7
Space group P2_1/c (No. 14), 44 atoms in the conventional cell
Cell: a = 7.643 Å, b = 10.990 Å, c = 8.650 Å, β = 105.47 °
Rb ×4 at 0.1883 0.1785 0.0628
Dy ×4 at 0.2315 0.5944 0.2496
P ×4 at 0.4408 0.8579 0.1862
P ×4 at 0.1302 0.8970 0.3118
O ×4 at 0.6284 0.9139 0.2335
O ×4 at 0.0739 0.7712 0.2435
O ×4 at 0.4512 0.7231 0.2243
O ×4 at 0.3350 0.8888 0.0171
O ×4 at 0.1340 0.5937 0.9858
O ×4 at 0.3344 0.9219 0.3025
O ×4 at 0.9861 0.4954 0.2891
Volume 175.1 Å³ per formula unit, formation energy -3201 kJ/mol

### Li4Ni3Cr2TiP6O24
Space group P1 (No. 1), 40 atoms in the conventional cell
Cell: a = 8.172 Å, b = 8.405 Å, c = 8.469 Å, α = 119.65 °, β = 117.01 °, γ = 91.57 °
Li ×1 at 0.7679 0.2623 0.8736
Li ×1 at 0.2026 0.7231 0.1188
Li ×1 at 0.2206 0.4023 0.5005
Li ×1 at 0.3478 0.1185 0.8985
Ti ×1 at 0.4490 0.1480 0.3010
Cr ×1 at 0.9800 0.9827 0.9663
Cr ×1 at 0.5161 0.5306 0.0241
Ni ×1 at 0.5486 0.8449 0.6968
Ni ×1 at 0.9535 0.6561 0.3110
Ni ×1 at 0.0465 0.3432 0.6932
P ×1 at 0.2305 0.7490 0.7946
P ×1 at 0.2420 0.4449 0.2103
P ×1 at 0.2768 0.0568 0.5261
P ×1 at 0.7320 0.9457 0.4826
P ×1 at 0.7596 0.5502 0.7924
P ×1 at 0.7681 0.2582 0.2029
O ×1 at 0.1458 0.8478 0.3463
O ×1 at 0.0416 0.6907 0.5950
O ×1 at 0.7113 0.8491 0.5855
O ×1 at 0.0347 0.4430 0.1391
O ×1 at 0.5292 0.9612 0.3415
O ×1 at 0.7807 0.8205 0.3168
O ×1 at 0.7555 0.7492 0.8411
O ×1 at 0.6937 0.5040 0.9115
O ×1 at 0.3925 0.8684 0.8207
O ×1 at 0.7260 0.4292 0.1868
O ×1 at 0.2149 0.8829 0.9974
O ×1 at 0.3648 0.5634 0.4539
O ×1 at 0.6204 0.3814 0.5484
O ×1 at 0.7825 0.1137 0.0091
O ×1 at 0.2822 0.5731 0.8023
O ×1 at 0.5823 0.1682 0.1776
O ×1 at 0.3186 0.5089 0.1080
O ×1 at 0.2353 0.2255 0.1213
O ×1 at 0.2100 0.1741 0.6787
O ×1 at 0.4800 0.0685 0.6723
O ×1 at 0.9631 0.5464 0.8515
O ×1 at 0.2803 0.1577 0.4128
O ×1 at 0.9471 0.3030 0.4052
O ×1 at 0.8661 0.1536 0.6615
Volume 425.8 Å³ per formula unit, formation energy -9141 kJ/mol